# Relaxed crystal structure (computed, ±0.03 eV/atom)

### LiMnCPO7
Space group P-1 (No. 2), 44 atoms in the conventional cell
Cell: a = 6.020 Å, b = 8.648 Å, c = 9.825 Å, α = 93.32 °, β = 93.55 °, γ = 95.29 °
Li ×2 at 0.9888 0.1928 0.6479; neighbours 4 O at 1.86–2.12 Å
Li ×2 at 0.5032 0.2204 0.0988; neighbours 5 O at 1.88–2.27 Å
Mn ×2 at 0.7346 0.3413 0.3525; neighbours 6 O at 1.86–1.92 Å, 1 C at 2.34 Å
Mn ×2 at 0.7379 0.3385 0.8511; neighbours 6 O at 1.87–1.91 Å, 1 C at 2.35 Å
P ×2 at 0.2528 0.4320 0.3860; neighbours 4 O at 1.53 Å
P ×2 at 0.2571 0.4303 0.8905; neighbours 4 O at 1.53 Å
C ×2 at 0.7642 0.0765 0.3787; neighbours 3 O at 1.21–1.33 Å, 1 Mn at 2.34 Å
C ×2 at 0.7456 0.0745 0.8948; neighbours 3 O at 1.21–1.33 Å, 1 Mn at 2.35 Å
O ×2 at 0.7019 0.1377 0.2651; neighbours 1 C at 1.31 Å, 1 Mn at 1.90 Å, 1 Li at 2.16 Å
O ×2 at 0.2025 0.0580 0.6083; neighbours 1 C at 1.21 Å, 1 Li at 1.86 Å
O ×2 at 0.7249 0.1301 0.7724; neighbours 1 C at 1.32 Å, 1 Mn at 1.91 Å, 1 Li at 2.12 Å
O ×2 at 0.7902 0.1887 0.4784; neighbours 1 C at 1.33 Å, 1 Mn at 1.90 Å, 1 Li at 1.99 Å
O ×2 at 0.2672 0.0612 0.0799; neighbours 1 C at 1.21 Å, 1 Li at 1.88 Å
O ×2 at 0.7758 0.1937 0.9872; neighbours 1 C at 1.33 Å, 1 Mn at 1.90 Å, 1 Li at 2.05 Å
O ×2 at 0.0353 0.3530 0.3156; neighbours 1 P at 1.53 Å, 1 Mn at 1.86 Å
O ×2 at 0.4270 0.3145 0.3732; neighbours 1 P at 1.53 Å, 1 Mn at 1.87 Å
O ×2 at 0.0459 0.3458 0.8145; neighbours 1 P at 1.53 Å, 1 Mn at 1.91 Å, 1 Li at 2.04 Å
O ×2 at 0.4351 0.3131 0.8905; neighbours 1 P at 1.54 Å, 1 Mn at 1.88 Å, 1 Li at 2.27 Å
O ×2 at 0.6757 0.4176 0.6817; neighbours 1 P at 1.53 Å, 1 Mn at 1.87 Å
O ×2 at 0.2240 0.4720 0.5381; neighbours 1 P at 1.54 Å, 1 Mn at 1.87 Å
O ×2 at 0.6622 0.4239 0.1798; neighbours 1 P at 1.53 Å, 1 Mn at 1.92 Å, 1 Li at 2.02 Å
O ×2 at 0.2168 0.4732 0.0396; neighbours 1 P at 1.53 Å, 1 Mn at 1.89 Å
Volume 126.8 Å³ per formula unit, formation energy -2.026 eV/atom